## Relaxed crystal structure (computed, machine-learned potential, ±1.2 kcal/mol per atom)

### Rb3Ge
Space group P6_3/m (No. 176), 8 atoms in the conventional cell
Cell: a = 9.418 Å, c = 5.628 Å
Rb ×6 at 0.3108 0.3974 0.2500; neighbours 3 Ge at 3.69–3.72 Å, 8 Rb at 4.18–4.42 Å
Ge ×2 at 0.3333 0.6667 0.7500; neighbours 9 Rb at 3.69–3.72 Å
Volume 216.3 Å³ per formula unit, formation energy 13 kcal/mol
Same arrangement of atoms: Sr3Fe, K3Co

## Relaxed crystal structures (±0.05 eV/atom)

Li7Co3Mn2O12
Space group P1 (No. 1), 24 atoms in the conventional cell
Cell: a = 2.837 Å, b = 7.488 Å, c = 9.630 Å, α = 100.28 °, β = 91.26 °, γ = 99.78 °
Li ×1; neighbours 6 O at 1.93–2.41 Å
Li ×1; neighbours 6 O at 1.92–2.22 Å
Li ×1; neighbours 6 O at 1.93–2.24 Å
Li ×1; neighbours 6 O at 1.90–2.47 Å
Li ×1; neighbours 6 O at 1.92–2.38 Å
Li ×1; neighbours 6 O at 1.89–2.33 Å
Li ×1; neighbours 6 O at 2.02–2.09 Å
Mn ×1; neighbours 6 O at 1.89–1.93 Å
Mn ×1; neighbours 6 O at 1.86–2.13 Å
Co ×1; neighbours 6 O at 1.82–1.96 Å
Co ×1; neighbours 6 O at 1.82–1.97 Å
Co ×1; neighbours 6 O at 1.92 Å
O ×1; neighbours 3 Mn at 1.91–2.04 Å, 3 Li at 2.19–2.41 Å
O ×1; neighbours 3 Co at 1.93–1.97 Å, 3 Li at 2.04–2.06 Å
O ×1; neighbours 2 Mn at 1.86–2.10 Å, 1 Co at 1.92 Å, 3 Li at 2.13–2.24 Å
O ×1; neighbours 2 Co at 1.90 Å, 4 Li at 1.92–2.03 Å
O ×1; neighbours 1 Mn at 1.89 Å, 2 Co at 1.92 Å, 3 Li at 2.14–2.38 Å
O ×1; neighbours 1 Co at 1.82 Å, 5 Li at 1.89–2.08 Å
O ×1; neighbours 3 Co at 1.94–1.96 Å, 3 Li at 1.99–2.04 Å
O ×1; neighbours 3 Mn at 1.90–2.13 Å, 3 Li at 2.11–2.47 Å
O ×1; neighbours 1 Co at 1.82 Å, 5 Li at 1.92–2.09 Å
O ×1; neighbours 2 Co at 1.92 Å, 1 Mn at 1.95 Å, 3 Li at 2.13–2.47 Å
O ×1; neighbours 2 Co at 1.90–1.92 Å, 4 Li at 1.93–2.04 Å
O ×1; neighbours 2 Mn at 1.91 Å, 1 Co at 1.92 Å, 3 Li at 2.22–2.33 Å
Volume 198.1 Å³ per formula unit, formation energy -1.862 eV/atom

NaCaAlSi2O7
Space group Cmm2 (No. 35), 48 atoms in the conventional cell
Cell: a = 10.717 Å, b = 10.795 Å, c = 5.027 Å
Na ×4; neighbours 8 O at 2.47–2.81 Å
Ca ×4; neighbours 8 O at 2.34–2.77 Å
Al ×4; neighbours 4 O at 1.75 Å
Si ×4; neighbours 4 O at 1.59–1.67 Å
Si ×4; neighbours 4 O at 1.58–1.64 Å
O ×4; neighbours 1 Si at 1.59 Å, 2 Ca at 2.52 Å, 1 Na at 2.56 Å
O ×4; neighbours 1 Si at 1.58 Å, 1 Ca at 2.34 Å, 2 Na at 2.61 Å
O ×2; neighbours 2 Si at 1.64 Å, 2 Na at 2.47 Å
O ×2; neighbours 2 Si at 1.67 Å, 2 Ca at 2.41 Å
O ×8; neighbours 1 Si at 1.64 Å, 1 Al at 1.75 Å, 1 Ca at 2.40 Å, 1 Na at 2.81 Å
O ×8; neighbours 1 Si at 1.63 Å, 1 Al at 1.75 Å, 1 Na at 2.48 Å, 1 Ca at 2.77 Å
Volume 145.4 Å³ per formula unit, formation energy -3.242 eV/atom

RbBiO2
Space group C2/c (No. 15), 16 atoms in the conventional cell
Cell: a = 7.998 Å, b = 8.278 Å, c = 5.951 Å, β = 123.64 °
Rb ×4; neighbours 6 O at 2.83–2.99 Å
Bi ×4; neighbours 4 O at 2.07–2.33 Å
O ×8; neighbours 2 Bi at 2.07–2.33 Å, 3 Rb at 2.83–2.99 Å
Volume 82.0 Å³ per formula unit, formation energy -1.443 eV/atom

DyH3O3
Space group P6_3/m (No. 176), 14 atoms in the conventional cell
Cell: a = 6.272 Å, c = 3.539 Å
Dy ×2; neighbours 9 O at 2.41–2.45 Å
H ×6; neighbours 1 O at 0.96 Å
O ×6; neighbours 1 H at 0.96 Å, 3 Dy at 2.41–2.45 Å
Volume 60.3 Å³ per formula unit, formation energy -2.155 eV/atom